Crystal structures (calculated, ±1.2 kcal/mol per atom)

### VO2
Space group P2_1/c (No. 14), 12 atoms in the conventional cell
Cell: a = 2.873 Å, b = 4.710 Å, c = 9.641 Å, β = 92.93 °
V ×4 at 0.2155 0.5160 0.8665; neighbours 6 O at 1.78–2.08 Å, 2 V at 2.87 Å
O ×4 at 0.7407 0.7020 0.9591; neighbours 3 V at 1.88–1.97 Å
O ×4 at 0.7728 0.1896 0.2792; neighbours 3 V at 1.78–2.08 Å
Volume 32.6 Å³ per formula unit, formation energy -166 kcal/mol

### CP2N3Cl5
Space group Pbca (No. 61), 176 atoms in the conventional cell
Cell: a = 7.674 Å, b = 29.051 Å, c = 16.558 Å
P ×8 at 0.2373 0.2282 0.6128; neighbours 2 N at 1.58–1.61 Å, 2 Cl at 1.98 Å
P ×8 at 0.7591 0.4578 0.3349; neighbours 2 N at 1.58–1.60 Å, 2 Cl at 1.98 Å
P ×8 at 0.7366 0.3138 0.5319; neighbours 2 N at 1.59–1.61 Å, 2 Cl at 1.98 Å
P ×8 at 0.2209 0.4500 0.6669; neighbours 2 N at 1.58–1.60 Å, 2 Cl at 1.98 Å
C ×8 at 0.9799 0.3175 0.0629; neighbours 2 N at 1.32 Å, 1 Cl at 1.74 Å
C ×8 at 0.4791 0.4997 0.8874; neighbours 2 N at 1.32 Å, 1 Cl at 1.74 Å
N ×8 at 0.5333 0.4574 0.8738; neighbours 1 C at 1.32 Å, 1 P at 1.60 Å
N ×8 at 0.0513 0.5403 0.6245; neighbours 1 C at 1.32 Å, 1 P at 1.60 Å
N ×8 at 0.3328 0.2195 0.5293; neighbours 2 P at 1.58 Å
N ×8 at 0.4568 0.6701 0.4923; neighbours 1 C at 1.32 Å, 1 P at 1.61 Å
N ×8 at 0.4535 0.7062 0.6232; neighbours 1 C at 1.32 Å, 1 P at 1.61 Å
N ×8 at 0.8246 0.0052 0.3077; neighbours 2 P at 1.58 Å
Cl ×8 at 0.7713 0.5024 0.5706; neighbours 1 C at 1.74 Å
Cl ×8 at 0.2232 0.2149 0.3597; neighbours 1 P at 1.98 Å
Cl ×8 at 0.3596 0.0893 0.0928; neighbours 1 P at 1.98 Å
Cl ×8 at 0.2315 0.6631 0.9197; neighbours 1 C at 1.74 Å
Cl ×8 at 0.8807 0.2067 0.7950; neighbours 1 P at 1.98 Å
Cl ×8 at 0.7190 0.2952 0.8661; neighbours 1 P at 1.98 Å
Cl ×8 at 0.8771 0.1302 0.0527; neighbours 1 P at 1.98 Å
Cl ×8 at 0.1000 0.0742 0.5889; neighbours 1 P at 1.99 Å
Cl ×8 at 0.1919 0.0909 0.2618; neighbours 1 P at 1.98 Å
Cl ×8 at 0.2685 0.0853 0.7573; neighbours 1 P at 1.98 Å
Volume 230.7 Å³ per formula unit, formation energy -109 kcal/mol

### TlPrP2Se6
Space group P2_1/c (No. 14), 40 atoms in the conventional cell
Cell: a = 12.212 Å, b = 7.684 Å, c = 11.758 Å, β = 109.61 °
Pr ×4 at 0.6506 0.1032 0.4055; neighbours 9 Se at 3.04–3.37 Å
Tl ×4 at 0.8706 0.9092 0.1237; neighbours 8 Se at 3.25–3.65 Å
P ×4 at 0.3219 0.0975 0.2543; neighbours 3 Se at 2.17–2.20 Å, 1 P at 2.22 Å
P ×4 at 0.7944 0.3820 0.2332; neighbours 3 Se at 2.15–2.18 Å, 1 P at 2.22 Å
Se ×4 at 0.8747 0.2866 0.4170; neighbours 1 P at 2.18 Å, 1 Pr at 3.04 Å, 2 Tl at 3.38–3.43 Å
Se ×4 at 0.6723 0.1849 0.1326; neighbours 1 P at 2.18 Å, 2 Pr at 3.06–3.37 Å, 1 Tl at 3.25 Å
Se ×4 at 0.5516 0.4724 0.3161; neighbours 1 P at 2.20 Å, 2 Pr at 3.09–3.12 Å
Se ×4 at 0.7901 0.7925 0.3617; neighbours 1 P at 2.17 Å, 1 Pr at 3.08 Å, 2 Tl at 3.29–3.38 Å
Se ×4 at 0.4094 0.1924 0.4384; neighbours 1 P at 2.19 Å, 2 Pr at 3.16–3.17 Å, 1 Tl at 3.65 Å
Se ×4 at 0.8963 0.4846 0.1304; neighbours 1 P at 2.15 Å, 2 Tl at 3.28–3.36 Å, 1 Pr at 3.34 Å
Volume 259.8 Å³ per formula unit, formation energy -176 kcal/mol

### PrH12N3O15
Space group P-1 (No. 2), 62 atoms in the conventional cell
Cell: a = 6.653 Å, b = 9.135 Å, c = 11.653 Å, α = 68.23 °, β = 88.42 °, γ = 70.03 °
Pr ×2 at 0.6928 0.9029 0.2751; neighbours 10 O at 2.42–2.71 Å
H ×2 at 0.6984 0.0322 0.4892; neighbours 1 O at 0.97 Å
H ×2 at 0.8916 0.8613 0.5270; neighbours 1 O at 0.98 Å
H ×2 at 0.8899 0.1606 0.2715; neighbours 1 O at 0.98 Å
H ×2 at 0.8794 0.1751 0.1324; neighbours 1 O at 0.98 Å
H ×2 at 0.7151 0.0306 0.9846; neighbours 1 O at 0.97 Å
H ×2 at 0.9072 0.8594 0.0467; neighbours 1 O at 0.98 Å
H ×2 at 0.1940 0.7545 0.2923; neighbours 1 O at 0.97 Å
H ×2 at 0.1346 0.6075 0.3880; neighbours 1 O at 0.97 Å
H ×2 at 0.2246 0.6718 0.6210; neighbours 1 O at 0.97 Å
H ×2 at 0.0509 0.6303 0.7036; neighbours 1 O at 0.97 Å
H ×2 at 0.2532 0.6609 0.0668; neighbours 1 O at 0.97 Å
H ×2 at 0.0778 0.6073 0.0297; neighbours 1 O at 0.96 Å
N ×2 at 0.3171 0.2287 0.1824; neighbours 3 O at 1.23–1.26 Å
N ×2 at 0.5748 0.6707 0.1781; neighbours 3 O at 1.22–1.28 Å
N ×2 at 0.5646 0.6656 0.5061; neighbours 3 O at 1.23–1.27 Å
O ×2 at 0.3977 0.1578 0.2950; neighbours 1 N at 1.26 Å, 1 Pr at 2.57 Å
O ×2 at 0.4053 0.1571 0.1103; neighbours 1 N at 1.26 Å, 1 Pr at 2.57 Å
O ×2 at 0.1592 0.3595 0.1458; neighbours 1 N at 1.23 Å
O ×2 at 0.4300 0.8060 0.1790; neighbours 1 N at 1.28 Å, 1 Pr at 2.65 Å
O ×2 at 0.7606 0.6358 0.2251; neighbours 1 N at 1.25 Å, 1 Pr at 2.60 Å
O ×2 at 0.5318 0.5814 0.1342; neighbours 1 N at 1.22 Å
O ×2 at 0.7542 0.6183 0.4796; neighbours 1 N at 1.26 Å, 1 Pr at 2.71 Å
O ×2 at 0.4370 0.8101 0.4360; neighbours 1 N at 1.27 Å, 1 Pr at 2.60 Å
O ×2 at 0.5046 0.5744 0.5961; neighbours 1 N at 1.23 Å
O ×2 at 0.7812 0.9472 0.4586; neighbours 2 H at 0.97–0.98 Å, 1 Pr at 2.44 Å
O ×2 at 0.8801 0.1010 0.2185; neighbours 2 H at 0.98 Å, 1 Pr at 2.42 Å
O ×2 at 0.7954 0.9491 0.0638; neighbours 2 H at 0.97 Å, 1 Pr at 2.46 Å
O ×2 at 0.0751 0.7236 0.3291; neighbours 2 H at 0.97 Å, 1 Pr at 2.45 Å
O ×2 at 0.0843 0.7231 0.6440; neighbours 2 H at 0.97 Å
O ×2 at 0.1126 0.7053 0.0196; neighbours 2 H at 0.96 Å
Volume 307.1 Å³ per formula unit, formation energy -777 kcal/mol

### CaSbF6
Space group R-3 (No. 148), 24 atoms in the conventional cell
Cell: a = 5.631 Å, c = 15.026 Å
Ca ×3 at 0.3333 0.6667 0.1667; neighbours 6 F at 2.26 Å
Sb ×3 at 0.6667 0.3333 0.3333; neighbours 6 F at 2.02 Å
F ×18 at 0.9803 0.3834 0.2551; neighbours 1 Sb at 2.02 Å, 1 Ca at 2.26 Å
Volume 137.5 Å³ per formula unit, formation energy -537 kcal/mol

### Er3Cu4Si4
Space group Immm (No. 71), 22 atoms in the conventional cell
Cell: a = 4.086 Å, b = 6.486 Å, c = 13.508 Å
Er ×4 at 0.0000 0.0000 0.3702; neighbours 6 Cu at 2.91–2.99 Å, 8 Si at 2.92–3.45 Å, 5 Er at 3.51–4.09 Å
Er ×2 at 0.5000 0.0000 0.0000; neighbours 6 Si at 2.89–2.92 Å, 8 Cu at 3.30 Å, 6 Er at 3.69–4.09 Å
Cu ×8 at 0.5000 0.6909 0.3311; neighbours 4 Si at 2.42–2.54 Å, 3 Cu at 2.48–3.09 Å, 5 Er at 2.91–3.30 Å
Si ×4 at 0.5000 0.8149 0.5000; neighbours 1 Si at 2.40 Å, 2 Cu at 2.42 Å, 6 Er at 2.89–2.95 Å
Si ×4 at 0.0000 0.5000 0.2838; neighbours 6 Cu at 2.47–2.54 Å, 5 Er at 2.92–3.45 Å
Volume 179.0 Å³ per formula unit, formation energy -171 kcal/mol


Crystal structure (±0.03 eV/atom)

SrNdVO4
Space group I4mm (No. 107), 14 atoms in the conventional cell
Cell: a = 3.830 Å, c = 12.383 Å
Sr ×2 at 0.5000 0.5000 0.1437
Nd ×2 at 0.0000 0.0000 0.3580
V ×2 at 0.0000 0.0000 0.0014
O ×4 at 0.0000 0.5000 0.4935
O ×2 at 0.5000 0.5000 0.3349
O ×2 at 0.0000 0.0000 0.1751
Volume 90.8 Å³ per formula unit, formation energy -3.210 eV/atom
Same arrangement of atoms: SrCoEuO4, SrLaScO4, SrLaFeO4, SrPrVO4